## Mixtures of solids and their lowest-energy products at 0 K (computed, from a machine-learned potential)

GeF4 + HF: no products of lower energy found
EuCl3 + HgCl2: no products of lower energy found
NdF3 + Tm: no products of lower energy found
Sb2Se3 + Ag2Se: no products of lower energy found
BaS + Pd: no products of lower energy found
Ag2Se + SrSe: no products of lower energy found

SnS + SrS: no products of lower energy found
2 GaCl3 + 2 Sm ⟶ Ga + GaCl2 + 2 SmCl2   -220 ± 5 kcal/mol
Na2Te + SnTe: no products of lower energy found
TbCl3 + Rh: no products of lower energy found

MgCl2 + Pa: no products of lower energy found

Dy2O3 + V: no products of lower energy found

ScF3 + PbF4: no products of lower energy found

CaTe + PtTe2: no products of lower energy found

6 SbF3 + 2 KF -> KSb2F7 + KSb4F13
Formation energies (kcal/mol): SbF3 -223; KF -136; KSb2F7 -599; KSb4F13 -1049.
ΔE = 1×(-599) + 1×(-1049) − 6×(-223) − 2×(-136) = -38 ± 5 kcal/mol

SbF5 + 7 HF -> H7SbF12
Formation energies (kcal/mol): SbF5 -322.0; HF -75.5; H7SbF12 -865.6.
ΔE = 1×(-865.6) − 1×(-322.0) − 7×(-75.5) ≈ -15 ± 15 kcal/mol

FeI2 + TcI4: no products of lower energy found

3 NiCl2 + 2 Gd -> 3 Ni + 2 GdCl3
Formation energies (kcal/mol): NiCl2 -75; Gd 0; Ni 0; GdCl3 -243.
ΔE = 3×(0) + 2×(-243) − 3×(-75) − 2×(0) = -261 ± 5 kcal/mol